Crystal structures (calculated, from a machine-learned potential, ±3 kJ/mol per atom)

Ce5Y2O13
Space group R3m (No. 160), 60 atoms in the conventional cell
Cell: a = 3.781 Å, c = 65.946 Å
Ce ×3 at 0.6667 0.3333 0.7612; neighbours 8 O at 2.30–2.42 Å
Ce ×3 at 0.3333 0.6667 0.8089; neighbours 8 O at 2.29–2.42 Å
Ce ×3 at 0.0000 0.0000 0.8565; neighbours 8 O at 2.29–2.42 Å
Ce ×3 at 0.6667 0.3333 0.9042; neighbours 8 O at 2.29–2.40 Å
Ce ×3 at 0.3333 0.6667 0.9517; neighbours 8 O at 2.28–2.69 Å
Y ×3 at 0.0000 0.0000 0.9988; neighbours 5 O at 2.10–2.29 Å
Y ×3 at 0.0000 0.0000 0.7162; neighbours 7 O at 2.26–2.51 Å
O ×3 at 0.6667 0.3333 0.7263; neighbours 3 Y at 2.28 Å, 1 Ce at 2.30 Å
O ×3 at 0.3333 0.6667 0.6974; neighbours 4 Y at 2.10–2.51 Å
O ×3 at 0.3333 0.6667 0.7742; neighbours 4 Ce at 2.29–2.34 Å
O ×3 at 0.6667 0.3333 0.7979; neighbours 4 Ce at 2.30–2.42 Å
O ×3 at 0.0000 0.0000 0.7504; neighbours 1 Y at 2.26 Å, 3 Ce at 2.30 Å
O ×3 at 0.0000 0.0000 0.8218; neighbours 4 Ce at 2.29–2.34 Å
O ×3 at 0.3333 0.6667 0.8455; neighbours 4 Ce at 2.30–2.42 Å
O ×3 at 0.3333 0.6667 0.9172; neighbours 4 Ce at 2.28–2.34 Å
O ×3 at 0.0000 0.0000 0.8932; neighbours 4 Ce at 2.30–2.42 Å
O ×3 at 0.6667 0.3333 0.8695; neighbours 4 Ce at 2.29–2.34 Å
O ×3 at 0.0000 0.0000 0.9641; neighbours 1 Y at 2.29 Å, 3 Ce at 2.33 Å
O ×3 at 0.6667 0.3333 0.9405; neighbours 4 Ce at 2.30–2.40 Å
O ×3 at 0.3333 0.6667 0.9925; neighbours 3 Y at 2.22 Å, 1 Ce at 2.69 Å
Volume 272.1 Å³ per formula unit, formation energy -7340 kJ/mol

---

Ce4Y6O17
Space group R3m (No. 160), 81 atoms in the conventional cell
Cell: a = 3.742 Å, c = 94.958 Å
Ce ×3 at 0.3333 0.6667 0.7675; neighbours 8 O at 2.27–2.48 Å
Ce ×3 at 0.6667 0.3333 0.7340; neighbours 8 O at 2.27–2.46 Å
Ce ×3 at 0.0000 0.0000 0.8010; neighbours 8 O at 2.27–2.48 Å
Ce ×3 at 0.0000 0.0000 0.7006; neighbours 8 O at 2.26–2.80 Å
Y ×3 at 0.3333 0.6667 0.6673; neighbours 5 O at 2.14–2.28 Å
Y ×3 at 0.3333 0.6667 0.9654; neighbours 7 O at 2.27–2.57 Å
Y ×3 at 0.6667 0.3333 0.9343; neighbours 5 O at 2.15–2.25 Å
Y ×3 at 0.3333 0.6667 0.8679; neighbours 5 O at 2.15–2.25 Å
Y ×3 at 0.6667 0.3333 0.8326; neighbours 7 O at 2.28–2.47 Å
Y ×3 at 0.0000 0.0000 0.8989; neighbours 7 O at 2.27–2.57 Å
O ×3 at 0.6667 0.3333 0.9580; neighbours 4 Y at 2.25–2.27 Å
O ×3 at 0.0000 0.0000 0.9781; neighbours 4 Y at 2.14–2.47 Å
O ×3 at 0.3333 0.6667 0.8916; neighbours 4 Y at 2.25–2.27 Å
O ×3 at 0.3333 0.6667 0.9383; neighbours 4 Y at 2.19–2.57 Å
O ×3 at 0.6667 0.3333 0.9117; neighbours 4 Y at 2.15–2.48 Å
O ×3 at 0.0000 0.0000 0.8250; neighbours 1 Ce at 2.28 Å, 3 Y at 2.28 Å
O ×3 at 0.0000 0.0000 0.8719; neighbours 4 Y at 2.19–2.57 Å
O ×3 at 0.3333 0.6667 0.7915; neighbours 4 Ce at 2.28–2.34 Å
O ×3 at 0.3333 0.6667 0.8452; neighbours 4 Y at 2.15–2.47 Å
O ×3 at 0.6667 0.3333 0.7580; neighbours 4 Ce at 2.28–2.34 Å
O ×3 at 0.6667 0.3333 0.8084; neighbours 3 Ce at 2.27 Å, 1 Y at 2.30 Å
O ×3 at 0.0000 0.0000 0.7244; neighbours 4 Ce at 2.26–2.34 Å
O ×3 at 0.0000 0.0000 0.7749; neighbours 4 Ce at 2.27–2.48 Å
O ×3 at 0.3333 0.6667 0.6913; neighbours 1 Y at 2.28 Å, 3 Ce at 2.33 Å
O ×3 at 0.3333 0.6667 0.7414; neighbours 4 Ce at 2.27–2.48 Å
O ×3 at 0.6667 0.3333 0.7081; neighbours 4 Ce at 2.27–2.46 Å
O ×3 at 0.0000 0.0000 0.6711; neighbours 3 Y at 2.19 Å, 1 Ce at 2.80 Å
Volume 383.9 Å³ per formula unit, formation energy -9926 kJ/mol

---

Yb2Ce8O19
Space group P-4m2 (No. 115), 29 atoms in the conventional cell
Cell: a = 3.803 Å, c = 26.746 Å
Yb ×2 at 0.5000 0.0000 0.4464; neighbours 6 O at 2.11–2.38 Å
Ce ×2 at 0.0000 0.5000 0.7478; neighbours 8 O at 2.28–2.39 Å
Ce ×2 at 0.5000 0.0000 0.6465; neighbours 8 O at 2.24–2.46 Å
Ce ×2 at 0.0000 0.5000 0.9496; neighbours 8 O at 2.32–2.34 Å
Ce ×2 at 0.5000 0.0000 0.8487; neighbours 8 O at 2.30–2.36 Å
O ×2 at 0.5000 0.5000 0.6935; neighbours 4 Ce at 2.28–2.39 Å
O ×2 at 0.0000 0.0000 0.8000; neighbours 4 Ce at 2.30–2.36 Å
O ×2 at 0.5000 0.5000 0.8984; neighbours 4 Ce at 2.32–2.34 Å
O ×1 at 0.0000 0.0000 0.0000; neighbours 4 Ce at 2.33 Å
O ×2 at 0.5000 0.5000 0.2036; neighbours 4 Ce at 2.30–2.36 Å
O ×2 at 0.0000 0.0000 0.2993; neighbours 4 Ce at 2.28–2.39 Å
O ×2 at 0.0000 0.0000 0.3980; neighbours 2 Ce at 2.24 Å, 2 Yb at 2.30 Å
O ×2 at 0.5000 0.5000 0.4119; neighbours 2 Yb at 2.11 Å, 2 Ce at 2.46 Å
O ×1 at 0.0000 0.0000 0.5000; neighbours 4 Yb at 2.38 Å
O ×2 at 0.0000 0.0000 0.8999; neighbours 4 Ce at 2.32–2.34 Å
O ×1 at 0.5000 0.5000 0.0000; neighbours 4 Ce at 2.33 Å
Volume 386.8 Å³ per formula unit, formation energy -10499 kJ/mol

---

CeZr3O8
Space group P1 (No. 1), 12 atoms in the conventional cell
Cell: a = 5.242 Å, b = 5.261 Å, c = 5.399 Å, α = 89.58 °, β = 81.65 °, γ = 89.34 °
Ce ×1 at 0.7322 0.5290 0.7127; neighbours 7 O at 2.16–2.39 Å
Zr ×1 at 0.2747 0.0317 0.7963; neighbours 7 O at 2.04–2.36 Å
Zr ×1 at 0.2761 0.4554 0.2857; neighbours 7 O at 2.06–2.31 Å
Zr ×1 at 0.7241 0.9614 0.2121; neighbours 7 O at 2.04–2.31 Å
O ×1 at 0.5285 0.2424 0.9905; neighbours 3 Zr at 2.13–2.23 Å, 1 Ce at 2.28 Å
O ×1 at 0.4453 0.7597 0.5209; neighbours 3 Zr at 2.16–2.31 Å, 1 Ce at 2.28 Å
O ×1 at 0.4487 0.7450 0.0330; neighbours 3 Zr at 2.15–2.24 Å, 1 Ce at 2.39 Å
O ×1 at 0.5519 0.2352 0.4734; neighbours 3 Zr at 2.12–2.36 Å, 1 Ce at 2.32 Å
O ×1 at 0.9341 0.8426 0.8567; neighbours 2 Zr at 2.04–2.16 Å, 1 Ce at 2.18 Å
O ×1 at 0.0911 0.3205 0.6350; neighbours 2 Zr at 2.05–2.11 Å, 1 Ce at 2.16 Å
O ×1 at 0.0499 0.1937 0.1400; neighbours 3 Zr at 2.06–2.22 Å
O ×1 at 0.9435 0.6834 0.3436; neighbours 2 Zr at 2.04–2.09 Å, 1 Ce at 2.28 Å
Volume 147.3 Å³ per formula unit, formation energy -4339 kJ/mol